# CaSiN2 polymorphs (computed, from a machine-learned potential, ±0.6 kcal/mol)

1) Cmce, 49.9 Å³ per formula unit, relative energy 5.3 kcal/mol
   Ca: 8 N at 2.34–2.84 Å
   Si: 4 N at 1.71–1.76 Å, 1 Si at 2.35 Å
   N: 2 Si at 1.75 Å, 4 Ca at 2.34–2.84 Å
   N: 2 Si at 1.71 Å, 4 Ca at 2.61–2.78 Å

2) Pbca, 48.0 Å³ per formula unit, relative energy 0.0 kcal/mol
   Ca: 8 N at 2.42–3.10 Å
   Ca: 6 N at 2.40–3.00 Å
   Si: 4 N at 1.73–1.75 Å
   Si: 4 N at 1.74–1.76 Å
   N: 2 Si at 1.75–1.76 Å, 4 Ca at 2.40–3.00 Å
   N: 2 Si at 1.74 Å, 4 Ca at 2.40–3.07 Å
   N: 2 Si at 1.75 Å, 3 Ca at 2.46–2.78 Å
   N: 2 Si at 1.73 Å, 3 Ca at 2.42–3.10 Å

# NaCaN polymorphs (±0.5 kcal/mol)

1) Pnma, 50.1 Å³ per formula unit, relative energy 0.0 kcal/mol; a = 8.293 Å, b = 4.109 Å, c = 5.876 Å
   Na (0.100, 0.250, 0.964): 4 N at 2.56–2.70 Å
   Ca (0.142, 0.250, 0.471): 4 N at 2.46–2.48 Å
   N (0.372, 0.250, 0.207): 4 Ca at 2.46–2.48 Å, 4 Na at 2.56–2.70 Å
2) P6_3mc, 56.2 Å³ per formula unit, relative energy 12.0 kcal/mol; a = 3.872 Å, c = 8.653 Å
   Na (0.667, 0.333, 0.735): 3 N at 2.53 Å
   Ca (0.000, 0.000, 0.512): 3 N at 2.36 Å
   N (0.333, 0.667, 0.598): 3 Ca at 2.36 Å, 3 Na at 2.53 Å

# Lowest-energy products of mixtures of solids, 0 K

2 Ca3N2 + 2 Sr ⟶ 3 Ca2N + Sr2N   -0.40 ± 1 eV
3 ZnI2 + 2 Nd ⟶ 3 Zn + 2 NdI3   -5.56 ± 0.2 eV
GdCl3 + Zr: no products of lower energy found
TiTe2 + Ag: no products of lower energy found
MoCl4 + CuCl2: no products of lower energy found
2 Cr2O3 + 3 U ⟶ 4 Cr + 3 UO2   -10.40 ± 0.3 eV

# Ca–N compounds (±5 kJ/mol per atom of the compound)

{"compound": "Ca2N", "N per Ca": "0.50", "formation energy per Ca (kJ/mol)": "-113", "formation energy per N (kJ/mol)": "-225"}
{"compound": "Ca3N2", "N per Ca": "0.67", "formation energy per Ca (kJ/mol)": "-136", "formation energy per N (kJ/mol)": "-203"}

6 Ca2N + N2 → 4 Ca3N2: -276 ± 160 kJ/mol, or -138 per N

# Solid-state reactions, energies at 0 K

Ca3N2 + Gd2Te3 -> 3 CaTe + 2 GdN   -5.95 ± 0.3 eV
Sr3N2 + 2 GaCl3 -> 3 SrCl2 + 2 GaN   -14.99 ± 0.4 eV
YF3 + LuBr3 -> YBr3 + LuF3   -0.15 ± 0.06 eV
2 GaF3 + Nd2O3 -> Ga2O3 + 2 NdF3   -4.36 ± 0.2 eV
2 RbI + BaF2 -> 2 RbF + BaI2   1.61 ± 0.05 eV
3 CaF2 + Sc2O3 -> 3 CaO + 2 ScF3   4.24 ± 0.2 eV
MgTe + CaI2 -> MgI2 + CaTe   0.12 ± 0.15 eV
Rb2O + MgI2 -> 2 RbI + MgO   -6.00 ± 0.1 eV
3 MgI2 + 2 GaBr3 -> 3 MgBr2 + 2 GaI3   -1.41 ± 0.12 eV
3 CdSe + Gd2O3 -> 3 CdO + Gd2Se3   4.77 ± 0.3 eV

# Ca3N2 polymorphs (±0.8 kcal/mol)

A) P6_3/mmc, 84.9 Å³ per formula unit, relative energy 22.2 kcal/mol; a = 3.884 Å, c = 12.995 Å
   Ca (0.000, 0.000, 0.750): 3 N at 2.24 Å
   Ca (0.667, 0.333, 0.913): 6 N at 2.51–3.09 Å
   N (0.667, 0.333, 0.250): 9 Ca at 2.24–3.09 Å
   N (0.000, 0.000, 0.000): 6 Ca at 2.51 Å
B) Ia-3, 93.2 Å³ per formula unit, relative energy 0.0 kcal/mol; a = 11.424 Å
   Ca (0.640, 0.368, 0.096): 4 N at 2.44–2.47 Å
   N (0.250, 0.212, 0.500): 6 Ca at 2.44–2.47 Å
   N (0.500, 0.500, 0.000): 6 Ca at 2.46 Å
C) P-3m1, 86.3 Å³ per formula unit, relative energy 9.8 kcal/mol; a = 3.896 Å, c = 6.560 Å
   Ca (0.000, 0.000, 0.000): 6 N at 2.74 Å
   Ca (0.667, 0.333, 0.340): 4 N at 2.34–2.77 Å
   N (0.667, 0.333, 0.761): 7 Ca at 2.34–2.77 Å
D) C2/m, 86.3 Å³ per formula unit, relative energy 4.6 kcal/mol; a = 14.989 Å, b = 3.777 Å, c = 9.292 Å, β = 100.3 °
   Ca (0.126, 0.000, 0.780): 5 N at 2.36–2.68 Å
   Ca (0.290, 0.500, 0.878): 4 N at 2.40–2.63 Å
   Ca (0.328, 0.500, 0.533): 4 N at 2.33–2.49 Å
   Ca (0.468, 0.000, 0.839): 4 N at 2.36–2.70 Å
   Ca (0.500, 0.000, 0.500): 6 N at 2.67–2.81 Å
   N (0.360, 0.000, 0.013): 7 Ca at 2.40–2.70 Å
   N (0.031, 0.000, 0.313): 6 Ca at 2.33–2.67 Å
   N (0.316, 0.000, 0.368): 7 Ca at 2.42–2.81 Å